Relaxed crystal structure (calculated, machine-learned potential, ±1.2 kcal/mol per atom)

Na12Y3DyH48C12O60
Space group P1 (No. 1), 136 atoms in the conventional cell
Cell: a = 11.269 Å, b = 11.673 Å, c = 12.691 Å, α = 117.38 °, β = 116.36 °, γ = 90.00 °
Na: neighbours 6 O at 2.32–2.56 Å
Dy: neighbours 9 O at 2.35–2.50 Å
Y: neighbours 9 O at 2.34–2.49 Å
H: neighbours 1 O at 0.96–1.00 Å
C: neighbours 3 O at 1.27–1.30 Å
O: neighbours 0 to 1 C at 1.27–1.30 Å, 1 to 2 Na at 2.32–2.56 Å, 0 to 1 Y at 2.34–2.49 Å, 0 to 1 Dy at 2.35–2.50 Å, 0 to 2 H at 0.96–1.00 Å
Volume 1283.8 Å³ per formula unit, formation energy -5173 kcal/mol